Crystal structure (calculated, ±3 kJ/mol per atom)

LiV3O5F
Space group P1 (No. 1), 10 atoms in the conventional cell
Cell: a = 4.995 Å, b = 5.001 Å, c = 5.371 Å, α = 117.18 °, β = 90.23 °, γ = 119.32 °
Li ×1; neighbours 1 F at 1.94 Å, 4 O at 1.94–2.30 Å
V ×1; neighbours 5 O at 1.87–2.08 Å, 1 F at 2.17 Å, 1 V at 2.82 Å
V ×1; neighbours 5 O at 1.78–1.99 Å, 1 F at 2.22 Å, 2 V at 2.81 Å
V ×1; neighbours 5 O at 1.91–2.06 Å, 1 F at 2.08 Å, 1 V at 2.81 Å
O ×1; neighbours 3 V at 1.78–2.08 Å
O ×1; neighbours 3 V at 1.92–1.99 Å, 1 Li at 2.02 Å
O ×1; neighbours 3 V at 1.91–2.02 Å, 1 Li at 1.94 Å
O ×1; neighbours 3 V at 1.83–2.06 Å, 1 Li at 2.25 Å
O ×1; neighbours 3 V at 1.87–1.99 Å, 1 Li at 2.30 Å
F ×1; neighbours 1 Li at 1.94 Å, 3 V at 2.08–2.22 Å
Volume 99.5 Å³ per formula unit, formation energy -2504 kJ/mol